# Relaxed crystal structures (calculated, from a machine-learned potential, ±0.05 eV/atom)

Y2HgIn
Space group P4/mmm (No. 123), 4 atoms in the conventional cell
Cell: a = 5.235 Å, c = 3.686 Å
Y ×2 at 0.5000 0.0000 0.0000; neighbours 4 In at 3.20 Å, 4 Hg at 3.20 Å, 6 Y at 3.69–3.70 Å
In ×1 at 0.5000 0.5000 0.5000; neighbours 8 Y at 3.20 Å
Hg ×1 at 0.0000 0.0000 0.5000; neighbours 8 Y at 3.20 Å
Volume 101.0 Å³ per formula unit, formation energy -0.635 eV/atom

---

YHg2In
Space group Cm (No. 8), 8 atoms in the conventional cell
Cell: a = 10.156 Å, b = 4.514 Å, c = 4.372 Å, β = 110.50 °
Y ×2 at 0.0010 0.0000 0.8831; neighbours 8 Hg at 3.12–3.43 Å, 4 In at 3.17–3.33 Å, 4 Y at 4.37–4.51 Å
In ×2 at 0.7541 0.5000 0.6160; neighbours 8 Hg at 3.02–3.39 Å, 4 Y at 3.17–3.33 Å
Hg ×2 at 0.7456 0.0000 0.1228; neighbours 1 Hg at 3.08 Å, 4 In at 3.10–3.18 Å, 4 Y at 3.12–3.43 Å
Hg ×2 at 0.9992 0.5000 0.3780; neighbours 4 In at 3.02–3.39 Å, 1 Hg at 3.08 Å, 4 Y at 3.13–3.15 Å
Volume 93.9 Å³ per formula unit, formation energy -0.399 eV/atom

---

YbHg2In
Space group Fm-3m (No. 225), 16 atoms in the conventional cell
Cell: a = 7.171 Å
Yb ×4 at 0.0000 0.0000 0.0000; neighbours 8 Hg at 3.11 Å, 6 In at 3.59 Å
In ×4 at 0.0000 0.0000 0.5000; neighbours 8 Hg at 3.11 Å, 6 Yb at 3.59 Å
Hg ×8 at 0.7500 0.7500 0.2500; neighbours 4 Yb at 3.11 Å, 4 In at 3.11 Å
Volume 92.2 Å³ per formula unit, formation energy -0.498 eV/atom
Same arrangement of atoms: CaMg2Ac, DyErCu2, YErZn2, SrHg2Pb

---

IrHg3
Space group I4/mmm (No. 139), 8 atoms in the conventional cell
Cell: a = 4.059 Å, c = 8.855 Å
Hg ×4 at 0.0000 0.5000 0.2500; neighbours 8 Hg at 2.87–3.00 Å, 4 Ir at 3.00 Å
Hg ×2 at 0.5000 0.5000 0.0000; neighbours 4 Ir at 2.87 Å, 8 Hg at 3.00 Å
Ir ×2 at 0.5000 0.5000 0.5000; neighbours 12 Hg at 2.87–3.00 Å
Volume 72.9 Å³ per formula unit, formation energy 0.259 eV/atom
Same arrangement of atoms: Mg3Ru, CoZn3